Crystal structures (computed, ±0.05 eV/atom)

### Cs2Cd3Te4
Space group Ibam (No. 72), 36 atoms in the conventional cell
Cell: a = 6.664 Å, b = 13.029 Å, c = 15.349 Å
Cs ×8 at 0.7303 0.3780 0.0000
Cd ×8 at 0.0000 0.2271 0.2500
Cd ×4 at 0.5000 0.0000 0.2500
Te ×16 at 0.2748 0.1305 0.6399
Volume 333.2 Å³ per formula unit, formation energy -0.865 eV/atom

### Cu2Cd
Space group P6_3/mmc (No. 194), 12 atoms in the conventional cell
Cell: a = 4.999 Å, c = 7.956 Å
Cd ×4 at 0.3333 0.6667 0.4383
Cu ×6 at 0.1691 0.3382 0.7500
Cu ×2 at 0.0000 0.0000 0.0000
Volume 43.0 Å³ per formula unit, formation energy -0.026 eV/atom

### Dy2Cu2Cd
Space group P4/mbm (No. 127), 10 atoms in the conventional cell
Cell: a = 7.478 Å, c = 3.695 Å
Dy ×4 at 0.1747 0.6747 0.5000
Cd ×2 at 0.5000 0.5000 0.0000
Cu ×4 at 0.6199 0.1199 0.0000
Volume 103.3 Å³ per formula unit, formation energy -0.310 eV/atom

### ErCuCd2
Space group P2_1/m (No. 11), 8 atoms in the conventional cell
Cell: a = 6.198 Å, b = 4.643 Å, c = 6.333 Å, β = 117.27 °
Er ×2 at 0.3846 0.7500 0.1485
Cd ×2 at 0.1562 0.2500 0.2909
Cd ×2 at 0.7478 0.2500 0.3963
Cu ×2 at 0.1371 0.2500 0.8407
Volume 81.0 Å³ per formula unit, formation energy -0.212 eV/atom

### Cd2Cu10Fe3Sn5Se20
Space group Fmm2 (No. 42), 160 atoms in the conventional cell
Cell: a = 8.128 Å, b = 40.677 Å, c = 11.278 Å
Cd ×8 at 0.0000 0.1999 0.8011
Fe ×8 at 0.0000 0.4012 0.7997
Fe ×4 at 0.0000 0.5000 0.3002
Cu ×16 at 0.7496 0.0494 0.0499
Cu ×16 at 0.2471 0.3520 0.0501
Cu ×8 at 0.2500 0.2500 0.5504
Sn ×4 at 0.0000 0.5000 0.8003
Sn ×8 at 0.0000 0.4017 0.3008
Sn ×8 at 0.0000 0.3021 0.7987
Se ×8 at 0.5000 0.0477 0.4340
Se ×8 at 0.5000 0.1471 0.9313
Se ×8 at 0.0000 0.2525 0.9361
Se ×8 at 0.5000 0.3523 0.9381
Se ×8 at 0.0000 0.4492 0.9330
Se ×16 at 0.2551 0.1991 0.6592
Se ×16 at 0.2444 0.4012 0.6696
Se ×8 at 0.2433 0.5000 0.1693
Volume 932.1 Å³ per formula unit, formation energy -0.443 eV/atom

### Cd4Cu10FeSn5Se20
Space group C2 (No. 5), 80 atoms in the conventional cell
Cell: a = 12.733 Å, b = 5.794 Å, c = 25.803 Å, β = 91.00 °
Cd ×4 at 0.3025 0.3011 0.6978
Cd ×4 at 0.1005 0.2993 0.8994
Fe ×2 at 0.0000 0.7991 0.5000
Cu ×4 at 0.0010 0.3012 0.7487
Cu ×4 at 0.0996 0.7999 0.1508
Cu ×4 at 0.2996 0.7996 0.9493
Cu ×4 at 0.2007 0.3015 0.5480
Cu ×4 at 0.3994 0.2975 0.3533
Sn ×4 at 0.4028 0.7998 0.5972
Sn ×2 at 0.0000 0.7998 0.0000
Sn ×4 at 0.2005 0.8005 0.7981
Se ×4 at 0.0583 0.5541 0.5732
Se ×4 at 0.3600 0.0451 0.7775
Se ×4 at 0.1593 0.0443 0.9790
Se ×4 at 0.4586 0.5438 0.1802
Se ×4 at 0.2571 0.5423 0.3810
Se ×4 at 0.4646 0.5593 0.6743
Se ×4 at 0.2618 0.5580 0.8750
Se ×4 at 0.0615 0.5570 0.0767
Se ×4 at 0.3607 0.0568 0.2787
Se ×4 at 0.1528 0.0396 0.4781
Volume 951.6 Å³ per formula unit, formation energy -0.481 eV/atom

Pr23Rh7Cd4
Space group P6_3mc (No. 186), 68 atoms in the conventional cell
Cell: a = 9.877 Å, c = 22.296 Å
Pr ×6 at 0.4139 0.2069 0.2212; neighbours 3 Rh at 2.84–3.70 Å, 2 Cd at 3.59 Å, 10 Pr at 3.62–3.75 Å
Pr ×6 at 0.5866 0.7933 0.4466; neighbours 2 Rh at 2.81–2.85 Å, 2 Cd at 3.59 Å, 10 Pr at 3.65–3.75 Å
Pr ×6 at 0.4190 0.2095 0.4904; neighbours 1 Cd at 3.36 Å, 2 Rh at 3.56 Å, 11 Pr at 3.56–4.02 Å
Pr ×6 at 0.7463 0.8732 0.1369; neighbours 4 Rh at 2.85–3.54 Å, 1 Cd at 3.35 Å, 10 Pr at 3.50–3.85 Å
Pr ×6 at 0.9147 0.4574 0.3567; neighbours 2 Cd at 3.38 Å, 2 Rh at 3.45–3.58 Å, 10 Pr at 3.54–3.71 Å
Pr ×2 at 0.0000 0.0000 0.4946; neighbours 3 Rh at 2.88 Å, 3 Cd at 3.46 Å, 9 Pr at 3.59–3.85 Å
Pr ×6 at 0.9185 0.4592 0.0843; neighbours 3 Rh at 2.91–2.99 Å, 11 Pr at 3.73–3.79 Å
Pr ×6 at 0.5977 0.7988 0.2830; neighbours 3 Rh at 2.89 Å, 3 Cd at 3.47–3.51 Å, 9 Pr at 3.50–3.92 Å
Pr ×2 at 0.3333 0.6667 0.1437; neighbours 3 Rh at 2.90 Å, 12 Pr at 3.54–4.02 Å
Cd ×2 at 0.0000 0.0000 0.2515; neighbours 3 Cd at 3.07 Å, 9 Pr at 3.35–3.60 Å
Cd ×6 at 0.2119 0.1060 0.3625; neighbours 3 Cd at 3.07–3.14 Å, 9 Pr at 3.36–3.59 Å
Rh ×6 at 0.0412 0.5206 0.2100; neighbours 9 Pr at 2.84–3.54 Å
Rh ×2 at 0.3333 0.6667 0.3635; neighbours 9 Pr at 2.85–3.58 Å
Rh ×6 at 0.2856 0.1428 0.0628; neighbours 9 Pr at 2.81–3.70 Å
Volume 941.9 Å³ per formula unit, formation energy -0.452 eV/atom
Same arrangement of atoms: Nd23Ni7Cd4, Pr23Ir7Cd4, Mg4Pr23Pt7, Tb23Rh7Cd4

Pr23Ru7Cd4
Space group P6_3mc (No. 186), 68 atoms in the conventional cell
Cell: a = 9.858 Å, c = 22.179 Å
Pr ×6 at 0.8733 0.7466 0.8638; neighbours 4 Ru at 2.88–3.57 Å, 1 Cd at 3.35 Å, 10 Pr at 3.50–3.77 Å
Pr ×6 at 0.7966 0.5931 0.7175; neighbours 3 Ru at 2.89–2.94 Å, 3 Cd at 3.49–3.54 Å, 9 Pr at 3.49–3.84 Å
Pr ×6 at 0.7934 0.5867 0.5526; neighbours 2 Ru at 2.72–2.77 Å, 2 Cd at 3.59 Å, 10 Pr at 3.66–3.75 Å
Pr ×6 at 0.7923 0.5846 0.0094; neighbours 1 Cd at 3.34 Å, 11 Pr at 3.51–4.07 Å, 2 Ru at 3.52 Å
Pr ×6 at 0.4592 0.9184 0.9156; neighbours 3 Ru at 2.86–2.97 Å, 11 Pr at 3.70–3.80 Å
Pr ×6 at 0.4592 0.9184 0.6448; neighbours 2 Ru at 3.34–3.56 Å, 2 Cd at 3.38 Å, 10 Pr at 3.49–3.72 Å
Pr ×2 at 0.6667 0.3333 0.8532; neighbours 3 Ru at 2.94 Å, 12 Pr at 3.54–4.07 Å
Pr ×2 at 0.0000 0.0000 0.0030; neighbours 3 Ru at 2.88 Å, 3 Cd at 3.49 Å, 9 Pr at 3.55–3.77 Å
Pr ×6 at 0.2066 0.4131 0.7800; neighbours 3 Ru at 2.77–3.67 Å, 2 Cd at 3.60 Å, 10 Pr at 3.60–3.76 Å
Cd ×6 at 0.1053 0.2107 0.6378; neighbours 3 Cd at 3.04–3.12 Å, 9 Pr at 3.34–3.60 Å
Cd ×2 at 0.0000 0.0000 0.7484; neighbours 3 Cd at 3.04 Å, 9 Pr at 3.35–3.60 Å
Ru ×6 at 0.5158 0.0316 0.7891; neighbours 9 Pr at 2.77–3.57 Å
Ru ×6 at 0.1466 0.2931 0.9390; neighbours 9 Pr at 2.72–3.67 Å
Ru ×2 at 0.6667 0.3333 0.6307; neighbours 9 Pr at 2.77–3.56 Å
Volume 933.2 Å³ per formula unit, formation energy -0.262 eV/atom
Same arrangement of atoms: Nd23Pt7Cd4, Mg4Nd23Rh7, Pr23Ni7Cd4, Nd23Ni7Cd4

CdPr6Si2S14
Space group P3 (No. 143), 23 atoms in the conventional cell
Cell: a = 10.170 Å, c = 5.658 Å
Pr ×3 at 0.4317 0.4562 0.7525; neighbours 8 S at 2.84–3.05 Å
Pr ×3 at 0.9013 0.2097 0.2472; neighbours 8 S at 2.86–3.04 Å
Cd ×1 at 0.6667 0.3333 0.5060; neighbours 6 S at 2.66–2.69 Å
Si ×1 at 0.3333 0.6667 0.1671; neighbours 4 S at 2.09–2.13 Å
Si ×1 at 0.0000 0.0000 0.6604; neighbours 4 S at 2.09–2.13 Å
S ×1 at 0.3333 0.6667 0.5357; neighbours 1 Si at 2.09 Å, 3 Pr at 3.04 Å
S ×1 at 0.0000 0.0000 0.0298; neighbours 1 Si at 2.09 Å, 3 Pr at 3.04 Å
S ×3 at 0.4988 0.4212 0.2659; neighbours 1 Cd at 2.66 Å, 4 Pr at 2.86–3.05 Å
S ×3 at 0.8361 0.2480 0.7564; neighbours 1 Cd at 2.69 Å, 4 Pr at 2.84–3.02 Å
S ×3 at 0.5534 0.7430 0.0221; neighbours 1 Si at 2.13 Å, 3 Pr at 2.86–2.99 Å
S ×3 at 0.7796 0.9236 0.5175; neighbours 1 Si at 2.13 Å, 3 Pr at 2.86–3.01 Å
Volume 506.8 Å³ per formula unit, formation energy -1.909 eV/atom
Same arrangement of atoms: Er6MnSi2S14, CdSm6Ge2S14, MgHo6Ge2S14, Nd6MnSi2S14

Pr2CdSb3
Space group Cm (No. 8), 12 atoms in the conventional cell
Cell: a = 24.470 Å, b = 4.149 Å, c = 3.387 Å, β = 97.79 °
Pr ×2 at 0.9608 0.0000 0.8727; neighbours 8 Sb at 3.23–3.39 Å, 5 Pr at 3.39–4.15 Å
Pr ×2 at 0.6288 0.5000 0.0466; neighbours 8 Sb at 3.34–3.36 Å, 5 Pr at 3.39–4.15 Å, 1 Cd at 3.51 Å
Cd ×2 at 0.7735 0.5000 0.1903; neighbours 5 Sb at 2.73–3.06 Å, 2 Cd at 3.39 Å, 1 Pr at 3.51 Å
Sb ×2 at 0.7126 0.0000 0.6295; neighbours 4 Cd at 3.06 Å, 4 Pr at 3.36 Å
Sb ×2 at 0.8860 0.5000 0.2998; neighbours 1 Cd at 2.73 Å, 4 Pr at 3.23 Å
Sb ×2 at 0.5461 0.0000 0.4611; neighbours 8 Pr at 3.34–3.39 Å
Volume 170.3 Å³ per formula unit, formation energy -0.737 eV/atom

Pr2CdTl
Space group Fm-3m (No. 225), 16 atoms in the conventional cell
Cell: a = 7.674 Å
Pr ×8 at 0.7500 0.7500 0.2500; neighbours 4 Cd at 3.32 Å, 4 Tl at 3.32 Å, 6 Pr at 3.84 Å
Tl ×4 at 0.5000 0.5000 0.0000; neighbours 8 Pr at 3.32 Å
Cd ×4 at 0.5000 0.0000 0.0000; neighbours 8 Pr at 3.32 Å
Volume 113.0 Å³ per formula unit, formation energy -0.475 eV/atom
Same arrangement of atoms: LiSc2Au, MgEr2Ga, Sc2ZnGa, Eu2HgGe

Pt3Cd
Space group Cmmm (No. 65), 8 atoms in the conventional cell
Cell: a = 5.683 Å, b = 7.804 Å, c = 2.814 Å
Cd ×2 at 0.0000 0.0000 0.0000; neighbours 10 Pt at 2.79–2.84 Å, 2 Cd at 2.81 Å
Pt ×2 at 0.5000 0.0000 0.0000; neighbours 10 Pt at 2.79–2.81 Å, 2 Cd at 2.84 Å
Pt ×4 at 0.7500 0.2500 0.5000; neighbours 8 Pt at 2.79–2.84 Å, 4 Cd at 2.79 Å
Volume 62.4 Å³ per formula unit, formation energy -0.212 eV/atom

A4XCd (F-43m), volume per formula unit in Å³ (±2%)

A \ X  Ni     Pd     Pt
La     176.8  183.4  183.4
Ce     165.1  174.2  173.9
Pr     164.2  171.0  171.4
Nd     161.5  168.2  168.6
Sm     157.4  164.2  164.5
Tb     152.1  158.0  158.1
Dy     149.4  155.3  155.5
Ho     147.6  153.4  153.5
Er     146.2  151.7  152.0
Tm     144.8  150.5  150.6
Lu     141.8  147.0  147.1

Crystal structure (±0.15 kcal/mol per atom)

### Cd
Space group P6_3/mmc (No. 194), 4 atoms in the conventional cell
Cell: a = 2.969 Å, c = 11.055 Å
Cd ×2 at 0.0000 0.0000 0.0000
Cd ×2 at 0.3333 0.6667 0.2500
Volume 21.1 Å³ per formula unit, formation energy 0 kcal/mol

Crystal structures (±0.03 eV per atom)

### MnCdTe
Space group Imma (No. 74), 12 atoms in the conventional cell
Cell: a = 6.080 Å, b = 8.001 Å, c = 6.120 Å
Mn ×4; neighbours 2 Cd at 2.82 Å, 4 Te at 2.94 Å, 2 Mn at 3.04 Å
Cd ×4; neighbours 2 Mn at 2.82 Å, 2 Te at 2.99 Å, 2 Cd at 3.34 Å
Te ×4; neighbours 4 Mn at 2.94 Å, 2 Cd at 2.99 Å
Volume 74.4 Å³ per formula unit, formation energy -0.42 eV per formula unit

### Mn3CdTe4
Space group R3m (No. 160), 24 atoms in the conventional cell
Cell: a = 4.510 Å, c = 44.021 Å
Mn ×3; neighbours 4 Te at 2.74 Å
Mn ×3; neighbours 4 Te at 2.75 Å
Mn ×3; neighbours 4 Te at 2.74 Å
Cd ×3; neighbours 4 Te at 2.79 Å
Te ×3; neighbours 3 Mn at 2.75 Å, 1 Cd at 2.80 Å
Te ×3; neighbours 4 Mn at 2.74 Å
Te ×3; neighbours 4 Mn at 2.75 Å
Te ×3; neighbours 1 Mn at 2.74 Å, 3 Cd at 2.79 Å
Volume 258.5 Å³ per formula unit, formation energy -4.53 eV per formula unit

### CdMoO4
Space group I4_1/a (No. 88), 24 atoms in the conventional cell
Cell: a = 5.137 Å, c = 11.124 Å
Cd ×4; neighbours 8 O at 2.38–2.40 Å
Mo ×4; neighbours 4 O at 1.78 Å
O ×16; neighbours 1 Mo at 1.78 Å, 2 Cd at 2.38–2.40 Å
Volume 73.4 Å³ per formula unit, formation energy -11.17 eV per formula unit

### Cd2Mo3O8
Space group P6_3mc (No. 186), 26 atoms in the conventional cell
Cell: a = 5.795 Å, c = 11.370 Å
Cd ×2; neighbours 4 O at 2.06 Å
Cd ×2; neighbours 6 O at 2.24–2.43 Å
Mo ×6; neighbours 6 O at 2.00–2.09 Å, 2 Mo at 2.63 Å
O ×6; neighbours 2 Mo at 2.00 Å, 2 Cd at 2.08–2.43 Å
O ×6; neighbours 2 Mo at 2.00 Å, 1 Cd at 2.24 Å
O ×2; neighbours 3 Mo at 2.09 Å
O ×2; neighbours 3 Mo at 2.06 Å, 1 Cd at 2.06 Å
Volume 165.3 Å³ per formula unit, formation energy -23.00 eV per formula unit

TCd11 (Pm-3m), T = La, Ce, Nd and Sm (±0.05 eV per atom)

| compound | a (Å) | volume per formula unit (Å³) | energy of formation (eV per formula unit) |
| --- | --- | --- | --- |
| LaCd11 | 9.276 | 266.1 | -2.36 |
| CeCd11 | 9.256 | 264.4 | -2.21 |
| NdCd11 | 9.237 | 262.7 | -2.06 |
| SmCd11 | 9.254 | 264.2 | -1.93 |